Crystal structure (computed, ±0.03 eV/atom)

Zr5P2Te4
Space group R-3m (No. 166), 33 atoms in the conventional cell
Cell: a = 3.800 Å, c = 60.547 Å
Zr ×6 at 0.3333 0.6667 0.2311
Zr ×6 at 0.0000 0.0000 0.0566
Zr ×3 at 0.3333 0.6667 0.1667
Te ×6 at 0.6667 0.3333 0.1980
Te ×6 at 0.3333 0.6667 0.0255
P ×6 at 0.6667 0.3333 0.0798
Volume 252.4 Å³ per formula unit, formation energy -1.263 eV/atom